Crystal structures (computed, machine-learned potential, ±0.03 eV/atom)

Sr2VO4
Space group I4/mmm (No. 139), 14 atoms in the conventional cell
Cell: a = 3.807 Å, c = 12.528 Å
Sr ×4 at 0.0000 0.0000 0.6450
V ×2 at 0.0000 0.0000 0.0000
O ×4 at 0.0000 0.0000 0.8428
O ×4 at 0.0000 0.5000 0.5000
Volume 90.8 Å³ per formula unit, formation energy -3.038 eV/atom

Li4FeF8
Space group Pna2_1 (No. 33), 52 atoms in the conventional cell
Cell: a = 9.229 Å, b = 5.425 Å, c = 9.759 Å
Li ×4 at 0.1325 0.1395 0.0626
Li ×4 at 0.1092 0.1170 0.4195
Li ×4 at 0.1357 0.6259 0.0352
Li ×4 at 0.1221 0.6307 0.4442
Fe ×4 at 0.1160 0.3709 0.7308
F ×4 at 0.0246 0.1522 0.8849
F ×4 at 0.0087 0.1521 0.6302
F ×4 at 0.0176 0.5961 0.8757
F ×4 at 0.0088 0.5919 0.6307
F ×4 at 0.2446 0.0960 0.2540
F ×4 at 0.2478 0.6491 0.2549
F ×4 at 0.2598 0.3795 0.0013
F ×4 at 0.2298 0.3767 0.5260
Volume 122.2 Å³ per formula unit, formation energy -2.646 eV/atom

TaNi2Te3
Space group P2_1/m (No. 11), 12 atoms in the conventional cell
Cell: a = 7.508 Å, b = 3.697 Å, c = 10.115 Å, β = 107.00 °
Ta ×2 at 0.2124 0.7500 0.7011
Ni ×2 at 0.5974 0.7500 0.0911
Ni ×2 at 0.9583 0.2500 0.5690
Te ×2 at 0.0478 0.2500 0.8340
Te ×2 at 0.4182 0.2500 0.1658
Te ×2 at 0.7189 0.7500 0.4968
Volume 134.2 Å³ per formula unit, formation energy -0.436 eV/atom